# Polymorphs of KNdP4O12 (calculated, from a machine-learned potential, ±12 kJ/mol)

A) C2/c, 239.1 Å³ per formula unit, relative energy 2.4 kJ/mol
   K: 10 O at 2.73–3.37 Å
   Nd: 8 O at 2.42–2.45 Å
   P: 4 O at 1.47–1.60 Å
   O: 1 to 2 P at 1.47–1.60 Å, 0 to 1 K at 2.73–3.37 Å, 0 to 1 Nd at 2.42–2.45 Å

B) P2_1, 242.2 Å³ per formula unit, relative energy 0.0 kJ/mol
   K: 8 O at 2.76–3.11 Å
   Nd: 8 O at 2.36–2.49 Å
   P: 4 O at 1.48–1.60 Å
   O: 1 to 2 P at 1.48–1.60 Å, 0 to 1 Nd at 2.36–2.49 Å, 0 to 1 K at 2.76–3.11 Å

# K2LiNdT6, T = Cl, Br and I, space group Fm-3m (No. 225) (±3 kJ/mol per atom)

compound   a (Å)   volume per formula unit (Å³)  T–Li distance (Å)  formation energy (kJ/mol)
K2LiNdCl6  10.325  275.2                         2.49               -2277
K2LiNdBr6  10.932  326.7                         2.65               -1911
K2LiNdI6   11.844  415.4                         2.88               -1490

# Crystal structures (±0.05 eV/atom)

K3NdF6
Space group Fm-3m (No. 225), 40 atoms in the conventional cell
Cell: a = 9.420 Å
K ×8 at 0.2500 0.2500 0.7500; neighbours 12 F at 3.33 Å
K ×4 at 0.0000 0.0000 0.5000; neighbours 6 F at 2.47 Å
Nd ×4 at 0.5000 0.5000 0.0000; neighbours 6 F at 2.24 Å
F ×24 at 0.7373 0.0000 0.5000; neighbours 1 Nd at 2.24 Å, 5 K at 2.47–3.33 Å
Volume 209.0 Å³ per formula unit, formation energy -3.399 eV/atom
Same arrangement of atoms: Cs3TmCl6, Rb3YI6, K3SbI6, K3AlCl6

---

Mg14NbSb
Space group Amm2 (No. 38), 32 atoms in the conventional cell
Cell: a = 10.329 Å, b = 6.156 Å, c = 10.938 Å
Mg ×2 at 0.0000 0.5000 0.6679; neighbours 12 Mg at 3.08–3.17 Å
Mg ×2 at 0.0000 0.0000 0.6674; neighbours 12 Mg at 3.08–3.20 Å
Mg ×4 at 0.5000 0.7514 0.4157; neighbours 8 Mg at 3.06–3.18 Å, 2 Sb at 3.09–3.19 Å, 2 Nb at 3.14 Å
Mg ×4 at 0.0000 0.7516 0.4188; neighbours 12 Mg at 3.06–3.20 Å
Mg ×8 at 0.2549 0.7445 0.5833; neighbours 10 Mg at 3.01–3.20 Å, 1 Nb at 3.08 Å, 1 Sb at 3.13 Å
Mg ×4 at 0.2545 0.0000 0.3281; neighbours 11 Mg at 3.07–3.20 Å, 1 Nb at 3.10 Å
Mg ×4 at 0.2452 0.5000 0.3344; neighbours 11 Mg at 3.08–3.18 Å, 1 Sb at 3.18 Å
Nb ×2 at 0.5000 0.5000 0.6653; neighbours 2 Sb at 3.08 Å, 10 Mg at 3.08–3.14 Å
Sb ×2 at 0.5000 0.0000 0.6713; neighbours 2 Nb at 3.08 Å, 10 Mg at 3.09–3.19 Å
Volume 347.8 Å³ per formula unit, formation energy 0.035 eV/atom

---

NaErP4O12
Space group P2_1/c (No. 14), 72 atoms in the conventional cell
Cell: a = 7.118 Å, b = 12.916 Å, c = 11.900 Å, β = 126.07 °
Na ×4 at 0.9378 0.2216 0.4383; neighbours 8 O at 2.33–2.98 Å
Er ×4 at 0.4634 0.7177 0.9767; neighbours 8 O at 2.28–2.42 Å
P ×4 at 0.1126 0.1147 0.7371; neighbours 4 O at 1.48–1.59 Å
P ×4 at 0.0049 0.3967 0.7549; neighbours 4 O at 1.49–1.58 Å
P ×4 at 0.6556 0.6293 0.3045; neighbours 4 O at 1.48–1.59 Å
P ×4 at 0.5681 0.0910 0.7998; neighbours 4 O at 1.48–1.60 Å
O ×4 at 0.1015 0.6476 0.8978; neighbours 1 P at 1.48 Å, 1 Na at 2.33 Å, 1 Er at 2.34 Å
O ×4 at 0.3469 0.6641 0.5832; neighbours 1 P at 1.48 Å, 1 Na at 2.40 Å, 1 Er at 2.42 Å
O ×4 at 0.2053 0.8320 0.7970; neighbours 1 P at 1.49 Å, 1 Er at 2.35 Å, 1 Na at 2.45 Å
O ×4 at 0.8059 0.8902 0.5935; neighbours 1 P at 1.49 Å, 1 Er at 2.41 Å, 1 Na at 2.52 Å
O ×4 at 0.3633 0.6103 0.7945; neighbours 1 P at 1.49 Å, 1 Er at 2.31 Å
O ×4 at 0.6677 0.7864 0.8933; neighbours 1 P at 1.48 Å, 1 Er at 2.36 Å, 1 Na at 2.44 Å
O ×4 at 0.4754 0.8680 0.6523; neighbours 1 P at 1.48 Å, 1 Er at 2.32 Å, 1 Na at 2.72 Å
O ×4 at 0.6495 0.5218 0.3674; neighbours 2 P at 1.59 Å
O ×4 at 0.9238 0.9877 0.2060; neighbours 2 P at 1.58 Å
O ×4 at 0.9069 0.6283 0.3371; neighbours 2 P at 1.58 Å, 1 Na at 2.94 Å
O ×4 at 0.7077 0.9202 0.2940; neighbours 2 P at 1.59 Å
O ×4 at 0.7779 0.8102 0.1470; neighbours 1 P at 1.48 Å, 1 Er at 2.28 Å, 1 Na at 2.98 Å
Volume 221.1 Å³ per formula unit, formation energy -2.778 eV/atom